## Crystal structures of BaFe4Sn2O11 (calculated, machine-learned potential, ±12 kJ/mol)

1) P6_3/mmc, 206.7 Å³ per formula unit, energy above the lowest 0.0 kJ/mol
   Ba: 12 O at 2.80–2.99 Å
   Fe: 5 to 6 O at 1.90–2.19 Å
   Sn: 6 O at 1.99–2.14 Å
   O: 1 to 4 Fe at 1.90–2.19 Å, 0 to 2 Sn at 1.99–2.14 Å, 0 to 2 Ba at 2.80–2.99 Å
2) Cmcm, 208.6 Å³ per formula unit, energy above the lowest 40.2 kJ/mol
   Ba: 12 O at 2.81–3.01 Å
   Fe: 5 to 6 O at 1.88–2.24 Å
   Sn: 6 O at 2.03–2.08 Å
   O: 1 to 3 Fe at 1.88–2.24 Å, 0 to 2 Ba at 2.81–3.01 Å, 0 to 2 Sn at 2.03–2.08 Å

* * *

## Crystal structures of BaFe4Ti2O11 (±7 meV/atom)

A) C2/c, 197.6 Å³ per formula unit, relative energy 0 meV/atom; a = 5.840 Å, b = 10.119 Å, c = 13.372 Å, β = 90.2 °
   Ba: 12 O at 2.79–2.93 Å
   Ti: 6 O at 1.93–1.99 Å
   Fe: 5 to 6 O at 1.85–2.25 Å
   O: 0 to 2 Ti at 1.93–1.99 Å, 1 to 3 Fe at 1.85–2.25 Å, 0 to 2 Ba at 2.79–2.93 Å
B) C2/c, 196.0 Å³ per formula unit, relative energy 10 meV/atom; a = 5.868 Å, b = 10.167 Å, c = 13.145 Å, β = 90.3 °
   Ba: 12 O at 2.76–2.94 Å
   Ti: 5 to 6 O at 1.82–2.12 Å
   Fe: 6 O at 1.90–2.15 Å
   O: 0 to 2 Ti at 1.82–2.12 Å, 2 to 3 Fe at 1.90–2.15 Å, 0 to 2 Ba at 2.76–2.94 Å

* * *

## Crystal structures of BaFeF5

A) I4/m, 105.2 Å³ per formula unit, relative energy 13 meV/atom
   Ba: 9 to 11 F at 2.56–3.33 Å
   Fe: 6 F at 1.89–1.96 Å
   F: 1 to 2 Fe at 1.89–1.96 Å, 0 to 4 Ba at 2.56–3.33 Å

B) P2_1/c, 104.9 Å³ per formula unit, relative energy 0 meV/atom
   Ba: 10 to 11 F at 2.63–3.48 Å
   Fe: 6 F at 1.89–2.02 Å
   F: 1 to 2 Fe at 1.89–2.02 Å, 1 to 3 Ba at 2.63–3.48 Å